## Crystal structures (computed, machine-learned potential, ±0.07 eV/atom)

### PaTe3
Space group Cmcm (No. 63), 16 atoms in the conventional cell
Cell: a = 5.947 Å, b = 14.598 Å, c = 5.319 Å
Pa ×4 at 0.0000 0.1325 0.7500
Te ×8 at 0.2474 0.0654 0.2500
Te ×4 at 0.0000 0.2851 0.2500
Volume 115.4 Å³ per formula unit, formation energy -0.771 eV/atom

---

### ThPa3
Space group Pm-3m (No. 221), 4 atoms in the conventional cell
Cell: a = 4.760 Å
Th ×1 at 0.0000 0.0000 0.0000
Pa ×3 at 0.0000 0.5000 0.5000
Volume 107.9 Å³ per formula unit, formation energy 0.098 eV/atom

---

### PaTi
Space group P-6m2 (No. 187), 2 atoms in the conventional cell
Cell: a = 3.083 Å, c = 5.226 Å
Pa ×1 at 0.3333 0.6667 0.5000
Ti ×1 at 0.0000 0.0000 0.0000
Volume 43.0 Å³ per formula unit, formation energy 0.115 eV/atom
Same arrangement of atoms: SmPa

---

### TmPa3
Space group Pm-3m (No. 221), 4 atoms in the conventional cell
Cell: a = 4.697 Å
Tm ×1 at 0.0000 0.0000 0.0000
Pa ×3 at 0.0000 0.5000 0.5000
Volume 103.6 Å³ per formula unit, formation energy 0.104 eV/atom

---

### YbPa3
Space group Pm-3m (No. 221), 4 atoms in the conventional cell
Cell: a = 4.700 Å
Yb ×1 at 0.0000 0.0000 0.0000
Pa ×3 at 0.0000 0.5000 0.5000
Volume 103.8 Å³ per formula unit, formation energy 0.216 eV/atom
Same arrangement of atoms: Ho3Hg, Dy3Al, Th3Pb, Pm3Hf

---

### Yb3Pa
Space group Pm-3m (No. 221), 4 atoms in the conventional cell
Cell: a = 4.923 Å
Yb ×3 at 0.0000 0.5000 0.5000
Pa ×1 at 0.0000 0.0000 0.0000
Volume 119.3 Å³ per formula unit, formation energy 0.387 eV/atom
Same arrangement of atoms: PuAl3, DyAl3, LaPd3, DyIn3

---

### PaZn3
Space group P6_3/mmc (No. 194), 8 atoms in the conventional cell
Cell: a = 6.271 Å, c = 4.347 Å
Pa ×2 at 0.3333 0.6667 0.7500
Zn ×6 at 0.1480 0.8520 0.2500
Volume 74.0 Å³ per formula unit, formation energy -0.121 eV/atom
Same arrangement of atoms: RbSn3

---

### Pb
Space group Fm-3m (No. 225), 4 atoms in the conventional cell
Cell: a = 4.904 Å
Pb ×4 at 0.5000 0.0000 0.0000
Volume 29.5 Å³ per formula unit, formation energy 0.000 eV/atom
Same arrangement of atoms: Sr, Eu